Solid-state reactions, energies at 0 K (calculated)

Sr3N2 + 2 AlCl3 -> 3 SrCl2 + 2 AlN   −1434 ± 40 kJ/mol
Cd3N2 + Al2S3 -> 3 CdS + 2 AlN   −683 ± 30 kJ/mol
6 LiBr + Y2S3 -> 3 Li2S + 2 YBr3   234 ± 40 kJ/mol
3 Na2Se + La2Te3 -> 3 Na2Te + La2Se3   −92 ± 40 kJ/mol
AlF3 + ScN -> AlN + ScF3   −40 ± 20 kJ/mol
3 BeTe + Al2Se3 -> 3 BeSe + Al2Te3   −51 ± 30 kJ/mol
Ca3N2 + 2 ScF3 -> 3 CaF2 + 2 ScN   −810 ± 40 kJ/mol
3 LiBr + LaCl3 -> 3 LiCl + LaBr3   −5 ± 7 kJ/mol
3 BaO + 2 GdCl3 -> 3 BaCl2 + Gd2O3   −745 ± 20 kJ/mol
2 NaF + CaTe -> Na2Te + CaF2   −36 ± 17 kJ/mol